MgHoS3 polymorphs (computed, from a machine-learned potential, ±7 meV/atom)

a) P-1, 104.1 Å³ per formula unit, energy above the lowest 0 meV/atom
   Ho: 7 S at 2.68–3.24 Å
   Mg: 6 S at 2.55–2.57 Å
   S: 2 Mg at 2.55 Å, 2 Ho at 2.75–2.78 Å
   S: 2 Mg at 2.55 Å, 2 Ho at 2.77 Å
   S: 2 Mg at 2.57 Å, 3 Ho at 2.68–3.24 Å
b) R-3, 111.5 Å³ per formula unit, energy above the lowest 49 meV/atom
   Ho: 6 S at 2.66–2.72 Å
   Mg: 6 S at 2.51–2.68 Å
   S: 2 Mg at 2.51–2.68 Å, 2 Ho at 2.66–2.72 Å

Ho–S compounds (±0.03 eV per atom of the compound)

{"compound": "HoS", "S per Ho": "1.00", "formation energy per Ho (eV)": "-4.54", "formation energy per S (eV)": "-4.54"}
{"compound": "Ho5S7", "S per Ho": "1.40", "formation energy per Ho (eV)": "-5.73", "formation energy per S (eV)": "-4.10"}
{"compound": "Ho2S3", "S per Ho": "1.50", "formation energy per Ho (eV)": "-5.98", "formation energy per S (eV)": "-3.99"}

Lowest-energy products of mixtures of solids, 0 K

Ho2S3 + Ni: no products of lower energy found
LiF + Zn: no products of lower energy found
KI + Na: no products of lower energy found
TlF + Mo: no products of lower energy found
MoTe2 + Li2Te: no products of lower energy found
CrI3 + IrI3: no products of lower energy found
3 WO2 + 4 Tb → 3 W + 2 Tb2O3   -20.10 ± 0.3 eV
YI3 + Mg: no products of lower energy found
VCl5 + ZnCl2: no products of lower energy found
BeS + 2 Rb → Be + Rb2S   -0.97 ± 0.14 eV

Ho2S3 + 3 Sr ⟶ 2 Ho + 3 SrS   -284 ± 30 kJ/mol
3 MnCl2 + 2 Lu ⟶ 3 Mn + 2 LuCl3   -424 ± 20 kJ/mol
AsCl3 + ScCl3: no products of lower energy found
AsBr3 + MnBr2: no products of lower energy found
Ho2Te3 + TiTe2: no products of lower energy found
CsI + Ca: no products of lower energy found

Crystal structures (±0.05 eV/atom)

### Ho2S3O20
Space group C2/c (No. 15), 100 atoms in the conventional cell
Cell: a = 15.104 Å, b = 5.731 Å, c = 19.291 Å, β = 111.03 °
Ho ×8; neighbours 7 O at 2.15–2.97 Å
S ×8; neighbours 4 O at 1.42–1.49 Å
S ×4; neighbours 4 O at 1.48 Å
O ×8; neighbours 1 O at 1.21 Å
O ×8; neighbours 1 O at 1.21 Å, 1 Ho at 2.97 Å
O ×8; neighbours 1 S at 1.49 Å, 1 Ho at 2.16 Å
O ×8; neighbours 1 S at 1.49 Å, 1 Ho at 2.16 Å
O ×8; neighbours 1 S at 1.48 Å, 1 Ho at 2.28 Å
O ×8; neighbours 1 S at 1.42 Å
O ×8; neighbours 1 S at 1.49 Å, 1 Ho at 2.15 Å
O ×8; neighbours 1 O at 1.20 Å
O ×8; neighbours 1 O at 1.20 Å, 1 Ho at 2.76 Å
O ×8; neighbours 1 S at 1.48 Å, 1 Ho at 2.30 Å
Volume 389.7 Å³ per formula unit, formation energy -1.540 eV/atom

### LaMnO3
Space group Pm-3m (No. 221), 5 atoms in the conventional cell
Cell: a = 3.878 Å
La ×1; neighbours 12 O at 2.74 Å
Mn ×1; neighbours 6 O at 1.94 Å
O ×3; neighbours 2 Mn at 1.94 Å, 4 La at 2.74 Å
Volume 58.3 Å³ per formula unit, formation energy -2.948 eV/atom

### Na3Tc
Space group I4/mmm (No. 139), 8 atoms in the conventional cell
Cell: a = 4.677 Å, c = 9.747 Å
Na ×4; neighbours 8 Na at 3.31–3.38 Å, 4 Tc at 3.38 Å
Na ×2; neighbours 4 Tc at 3.31 Å, 8 Na at 3.38 Å
Tc ×2; neighbours 12 Na at 3.31–3.38 Å
Volume 106.6 Å³ per formula unit, formation energy 1.060 eV/atom

### Sc2OsPt
Space group Fm-3m (No. 225), 16 atoms in the conventional cell
Cell: a = 6.437 Å
Sc ×8; neighbours 4 Pt at 2.79 Å, 4 Os at 2.79 Å, 6 Sc at 3.22 Å
Os ×4; neighbours 8 Sc at 2.79 Å, 6 Pt at 3.22 Å
Pt ×4; neighbours 8 Sc at 2.79 Å, 6 Os at 3.22 Å
Volume 66.7 Å³ per formula unit, formation energy -0.818 eV/atom

Lowest-energy products of mixtures of solids, 0 K

Ho2S3 + Ga: no products of lower energy found
13 WCl6 + 26 Ir → 14 IrCl3 + 9 WCl4 + 4 WIr3   -373 ± 80 kJ/mol
3 PbF4 + 4 Tb → 3 Pb + 4 TbF3   -4087 ± 40 kJ/mol
CuCl2 + NiCl2: no products of lower energy found

Crystal structures (±1.2 kcal/mol per atom)

### MgHoS3
Space group R-3 (No. 148), 30 atoms in the conventional cell
Cell: a = 6.728 Å, c = 17.062 Å
Ho ×6 at 0.6667 0.3333 0.6841; neighbours 6 S at 2.66–2.72 Å
Mg ×6 at 0.3333 0.6667 0.8166; neighbours 6 S at 2.51–2.68 Å
S ×18 at 0.6503 0.6816 0.9151; neighbours 2 Mg at 2.51–2.68 Å, 2 Ho at 2.66–2.72 Å
Volume 111.5 Å³ per formula unit, formation energy -179 kcal/mol

### Li2CoSiO4
Space group Pna2_1 (No. 33), 32 atoms in the conventional cell
Cell: a = 10.625 Å, b = 6.172 Å, c = 4.931 Å
Li ×4 at 0.3290 0.0024 0.7573; neighbours 4 O at 1.90–1.98 Å
Li ×4 at 0.5889 0.2529 0.7577; neighbours 4 O at 1.90–2.01 Å
Co ×4 at 0.9164 0.2456 0.2586; neighbours 4 O at 1.95–1.99 Å
Si ×4 at 0.1673 0.0024 0.2639; neighbours 4 O at 1.63 Å
O ×4 at 0.8329 0.9968 0.0940; neighbours 1 Si at 1.63 Å, 2 Li at 1.90 Å, 1 Co at 1.95 Å
O ×4 at 0.3130 0.0025 0.1551; neighbours 1 Si at 1.64 Å, 2 Li at 1.96 Å, 1 Co at 1.97 Å
O ×4 at 0.5950 0.2788 0.1561; neighbours 1 Si at 1.64 Å, 1 Co at 1.97 Å, 2 Li at 1.97 Å
O ×4 at 0.9063 0.2164 0.6603; neighbours 1 Si at 1.64 Å, 2 Li at 1.98–2.01 Å, 1 Co at 1.99 Å
Volume 80.8 Å³ per formula unit, formation energy -456 kcal/mol

### BaTi14O28
Space group P-1 (No. 2), 86 atoms in the conventional cell
Cell: a = 8.405 Å, b = 10.269 Å, c = 13.445 Å, α = 95.72 °, β = 96.16 °, γ = 112.22 °
Ba ×2 at 0.7151 0.7838 0.7081; neighbours 12 O at 2.89–3.45 Å
Ti ×2 at 0.3097 0.4863 0.8317; neighbours 6 O at 1.90–2.04 Å
Ti ×2 at 0.1620 0.6276 0.6910; neighbours 6 O at 1.88–2.06 Å
Ti ×2 at 0.0345 0.1410 0.8477; neighbours 6 O at 1.91–2.01 Å
Ti ×2 at 0.8761 0.2731 0.7009; neighbours 6 O at 1.86–2.05 Å
Ti ×2 at 0.5441 0.3049 0.7257; neighbours 6 O at 1.90–2.03 Å
Ti ×2 at 0.2614 0.5763 0.4425; neighbours 6 O at 1.91–2.05 Å, 1 Ti at 2.84 Å
Ti ×2 at 0.3883 0.4315 0.5791; neighbours 6 O at 1.94–2.07 Å, 1 Ti at 2.84 Å
Ti ×2 at 0.2644 0.9481 0.7404; neighbours 6 O at 1.91–2.06 Å, 2 Ti at 2.88–2.89 Å
Ti ×2 at 0.1212 0.0821 0.5982; neighbours 6 O at 1.90–2.03 Å, 1 Ti at 2.88 Å
Ti ×2 at 0.9581 0.2233 0.4594; neighbours 6 O at 1.89–2.04 Å
Ti ×2 at 0.5991 0.1953 0.1202; neighbours 6 O at 1.90–2.02 Å, 1 Ti at 2.89 Å
Ti ×2 at 0.4534 0.3434 0.9783; neighbours 6 O at 1.92–1.99 Å
Ti ×2 at 0.3152 0.8408 0.1311; neighbours 6 O at 1.89–2.06 Å
Ti ×2 at 0.1683 0.9859 0.9894; neighbours 6 O at 1.89–2.02 Å
O ×2 at 0.1969 0.6173 0.8331; neighbours 3 Ti at 1.92–2.02 Å
O ×2 at 0.0983 0.3210 0.8020; neighbours 3 Ti at 1.90–2.05 Å
O ×2 at 0.9567 0.4616 0.6592; neighbours 3 Ti at 1.88–2.05 Å
O ×2 at 0.4575 0.3744 0.8345; neighbours 3 Ti at 1.90–1.99 Å
O ×2 at 0.3162 0.5182 0.6910; neighbours 3 Ti at 1.94–2.01 Å, 1 Ba at 3.39 Å
O ×2 at 0.1013 0.0504 0.7372; neighbours 3 Ti at 1.92–2.02 Å, 1 Ba at 3.31 Å
O ×2 at 0.9727 0.1985 0.5974; neighbours 3 Ti at 1.89–2.03 Å
O ×2 at 0.4820 0.6207 0.5247; neighbours 3 Ti at 1.92–2.04 Å, 1 Ba at 2.89 Å
O ×2 at 0.6242 0.4779 0.6693; neighbours 3 Ti at 1.91–2.07 Å, 1 Ba at 2.91 Å
O ×2 at 0.7629 0.3278 0.8109; neighbours 3 Ti at 1.89–1.99 Å
O ×2 at 0.4777 0.1119 0.7720; neighbours 3 Ti at 1.91–2.03 Å
O ×2 at 0.3316 0.2462 0.6320; neighbours 3 Ti at 1.90–2.00 Å
O ×2 at 0.1820 0.3872 0.4747; neighbours 3 Ti at 1.91–1.98 Å, 1 Ba at 3.26 Å
O ×2 at 0.0543 0.7612 0.6909; neighbours 3 Ti at 1.91–2.04 Å, 1 Ba at 2.98 Å
O ×2 at 0.9092 0.8996 0.5487; neighbours 3 Ti at 1.98–2.02 Å, 1 Ba at 2.91 Å
O ×2 at 0.3856 0.8076 0.7378; neighbours 3 Ti at 1.90–2.06 Å, 1 Ba at 2.94 Å
O ×2 at 0.2345 0.9528 0.5898; neighbours 3 Ti at 1.91–2.02 Å
O ×2 at 0.8108 0.0981 0.7619; neighbours 3 Ti at 1.96–2.06 Å, 1 Ba at 3.01 Å
O ×2 at 0.6687 0.2459 0.6207; neighbours 3 Ti at 1.86–2.02 Å
O ×2 at 0.1713 0.6562 0.5475; neighbours 3 Ti at 1.93–1.99 Å
O ×2 at 0.0464 0.0436 0.0970; neighbours 3 Ti at 1.94–2.02 Å, 1 Ba at 3.05 Å
O ×2 at 0.9039 0.1842 0.9525; neighbours 3 Ti at 1.90–1.99 Å
O ×2 at 0.4763 0.3299 0.1207; neighbours 3 Ti at 1.93–2.04 Å, 1 Ba at 3.03 Å
O ×2 at 0.3402 0.4755 0.9746; neighbours 3 Ti at 1.93–1.99 Å
O ×2 at 0.3786 0.0368 0.0907; neighbours 3 Ti at 1.92–2.02 Å, 1 Ba at 3.45 Å
O ×2 at 0.2396 0.1779 0.9451; neighbours 3 Ti at 1.92–2.00 Å
O ×2 at 0.7386 0.0869 0.1143; neighbours 3 Ti at 1.89–2.02 Å
O ×2 at 0.5966 0.2300 0.9760; neighbours 3 Ti at 1.89–2.01 Å
Volume 527.8 Å³ per formula unit, formation energy -3231 kcal/mol

### MgCu2SiS4
Space group Pmn2_1 (No. 31), 16 atoms in the conventional cell
Cell: a = 7.528 Å, b = 6.425 Å, c = 6.170 Å
Mg ×2 at 0.0000 0.6549 0.9958; neighbours 4 S at 2.42–2.46 Å
Cu ×4 at 0.2528 0.1779 0.0076; neighbours 4 S at 2.30–2.34 Å
Si ×2 at 0.0000 0.3220 0.4987; neighbours 4 S at 2.13 Å
S ×4 at 0.2286 0.1638 0.3795; neighbours 1 Si at 2.13 Å, 2 Cu at 2.30–2.34 Å, 1 Mg at 2.46 Å
S ×2 at 0.0000 0.3077 0.8435; neighbours 1 Si at 2.13 Å, 2 Cu at 2.31 Å, 1 Mg at 2.42 Å
S ×2 at 0.0000 0.6370 0.3927; neighbours 1 Si at 2.13 Å, 2 Cu at 2.32 Å, 1 Mg at 2.45 Å
Volume 149.2 Å³ per formula unit, formation energy -168 kcal/mol

### Li2MnF4
Space group P4_322 (No. 95), 28 atoms in the conventional cell
Cell: a = 5.983 Å, c = 8.383 Å
Li ×4 at 0.5000 0.7093 0.0000; neighbours 6 F at 1.92–2.18 Å
Li ×4 at 0.7508 0.7508 0.6250; neighbours 4 F at 1.89–1.94 Å
Mn ×4 at 0.7232 0.0000 0.2500; neighbours 6 F at 2.06–2.14 Å
F ×8 at 0.4978 0.7410 0.2364; neighbours 3 Li at 1.89–1.99 Å, 1 Mn at 2.06 Å
F ×8 at 0.7480 0.0228 0.4999; neighbours 2 Li at 1.94–2.18 Å, 2 Mn at 2.10–2.14 Å
Volume 75.0 Å³ per formula unit, formation energy -497 kcal/mol

### Na10Ca2Zr6Si7S5O48
Space group P1 (No. 1), 234 atoms in the conventional cell
Cell: a = 9.052 Å, b = 15.675 Å, c = 22.492 Å, α = 89.70 °, β = 89.83 °, γ = 89.79 °
Na: neighbours 4 to 8 O at 2.24–3.03 Å
Ca: neighbours 6 O at 2.14–2.44 Å
Zr: neighbours 6 to 7 O at 1.92–2.38 Å
Si: neighbours 4 O at 1.57–1.68 Å
S: neighbours 4 O at 1.43–1.50 Å
O: neighbours 0 to 1 S at 1.43–1.50 Å, 0 to 1 Zr at 1.92–2.38 Å, 0 to 3 Na at 2.24–3.03 Å, 0 to 1 Si at 1.57–1.68 Å, 0 to 1 Ca at 2.14–2.44 Å
Volume 1063.7 Å³ per formula unit, formation energy -4964 kcal/mol

### Zr2RhPt
Space group I4/mmm (No. 139), 8 atoms in the conventional cell
Cell: a = 4.867 Å, c = 5.983 Å
Zr ×4 at 0.0000 0.5000 0.7500; neighbours 4 Rh at 2.86 Å, 4 Pt at 2.86 Å, 6 Zr at 2.99–3.44 Å
Pt ×2 at 0.0000 0.0000 0.5000; neighbours 8 Zr at 2.86 Å, 6 Rh at 2.99–3.44 Å
Rh ×2 at 0.0000 0.0000 0.0000; neighbours 8 Zr at 2.86 Å, 6 Pt at 2.99–3.44 Å
Volume 70.9 Å³ per formula unit, formation energy -77 kcal/mol

### Gd2AgIn
Space group P4/mmm (No. 123), 4 atoms in the conventional cell
Cell: a = 3.576 Å, c = 7.868 Å
Gd ×2 at 0.0000 0.0000 0.2374; neighbours 4 Ag at 3.14 Å, 4 In at 3.27 Å, 6 Gd at 3.58–4.13 Å
In ×1 at 0.5000 0.5000 0.5000; neighbours 8 Gd at 3.27 Å
Ag ×1 at 0.5000 0.5000 0.0000; neighbours 8 Gd at 3.14 Å, 4 Ag at 3.58 Å
Volume 100.6 Å³ per formula unit, formation energy -41 kcal/mol

Ho2S3O12 polymorphs (±7 meV/atom)

1) Pbcn, 269.8 Å³ per formula unit, energy above the lowest 0 meV/atom; a = 12.660 Å, b = 9.193 Å, c = 9.272 Å
   Ho: 6 O at 2.21–2.24 Å
   S: 4 O at 1.46 Å
   O: 1 S at 1.46 Å, 1 Ho at 2.21–2.24 Å
2) R-3c, 284.5 Å³ per formula unit, energy above the lowest 3 meV/atom; a = 9.186 Å, c = 23.355 Å
   Ho: 6 O at 2.22 Å
   S: 4 O at 1.46 Å
   O: 1 S at 1.46 Å, 1 Ho at 2.22 Å